# Solid-state reactions, energies at 0 K (computed, machine-learned potential)

Mg3N2 + Gd2Se3 → 3 MgSe + 2 GdN   -18 ± 8 kcal/mol
2 BaI2 + HfO2 → 2 BaO + HfI4   177 ± 3 kcal/mol
LaBr3 + GdCl3 → LaCl3 + GdBr3   3 ± 1.3 kcal/mol

2 Li2S + HfBr4 = 4 LiBr + HfS2
Formation energies (kcal/mol): Li2S -106.86; HfBr4 -169.38; LiBr -82.39; HfS2 -123.11.
ΔE = 4×(-82.39) + 1×(-123.11) − 2×(-106.86) − 1×(-169.38) ≈ -70 ± 6 kcal/mol

2 NaCl + MgSe = Na2Se + MgCl2
Formation energies (kcal/mol): NaCl -99; MgSe -70; Na2Se -88; MgCl2 -154.
ΔE = 1×(-88) + 1×(-154) − 2×(-99) − 1×(-70) = 26 ± 4 kcal/mol

3 Na2S + 2 LaN = 2 Na3N + La2S3
Formation energies (kcal/mol): Na2S -88.8; LaN -65.1; Na3N 18.9; La2S3 -287.1.
ΔE = 2×(18.9) + 1×(-287.1) − 3×(-88.8) − 2×(-65.1) ≈ 147 ± 10 kcal/mol

3 BeTe + 2 AlF3 → 3 BeF2 + Al2Te3   -6 ± 10 kcal/mol
2 ScCl3 + Nd2S3 → Sc2S3 + 2 NdCl3   -18 ± 7 kcal/mol
2 CsF + CdS → Cs2S + CdF2   47 ± 3 kcal/mol
LaF3 + LuI3 → LaI3 + LuF3   -18 ± 1.3 kcal/mol
2 ScI3 + Y2Te3 → Sc2Te3 + 2 YI3   -33 ± 9 kcal/mol
K2S + CaCl2 → 2 KCl + CaS   -44 ± 3 kcal/mol
6 LiF + Al2Se3 → 3 Li2Se + 2 AlF3   -15 ± 12 kcal/mol
2 ZnF2 + ZrI4 → 2 ZnI2 + ZrF4   -74 ± 1.8 kcal/mol
2 Al2O3 + Zr3N4 → 4 AlN + 3 ZrO2   -12 ± 13 kcal/mol
Li2O + CaBr2 → 2 LiBr + CaO   -12 ± 2 kcal/mol